Z3Pd20P6 (Fm-3m), Z = La, Ce, Nd, Gd, Tb, Dy, Ho, Er, Tm and Lu (calculated, from a machine-learned potential, ±0.05 eV per atom)

| compound | a (Å) | volume per formula unit (Å³) | formation energy from the elements (eV per formula unit) |
| --- | --- | --- | --- |
| La3Pd20P6 | 12.228 | 457.1 | -21.56 |
| Ce3Pd20P6 | 12.192 | 453.1 | -22.12 |
| Nd3Pd20P6 | 12.163 | 449.8 | -22.08 |
| Gd3Pd20P6 | 12.112 | 444.2 | -22.40 |
| Tb3Pd20P6 | 12.098 | 442.6 | -22.51 |
| Dy3Pd20P6 | 12.085 | 441.3 | -22.68 |
| Ho3Pd20P6 | 12.074 | 440.0 | -22.79 |
| Er3Pd20P6 | 12.064 | 438.9 | -22.82 |
| Tm3Pd20P6 | 12.057 | 438.1 | -22.76 |
| Lu3Pd20P6 | 12.036 | 435.9 | -22.64 |

E3Pd20Si6 (Fm-3m), E = La, Ce, Pr, Nd, Sm, Dy, Er and Yb

compound    a (Å)   volume per formula unit (Å³)  E–Pd distance (Å)  formation energy from the elements (eV per formula unit)
La3Pd20Si6  12.258  460.4                         2.88               -23.83
Ce3Pd20Si6  12.211  455.2                         2.85               -24.55
Pr3Pd20Si6  12.207  454.7                         2.85               -24.37
Nd3Pd20Si6  12.191  453.0                         2.84               -24.39
Sm3Pd20Si6  12.164  450.0                         2.83               -24.53
Dy3Pd20Si6  12.118  444.9                         2.80               -24.88
Er3Pd20Si6  12.098  442.7                         2.79               -25.00
Yb3Pd20Si6  12.090  441.8                         2.79               -22.92

J3Pd4 (R-3), J = La, Ce, Pr, Nd, Sm and Tb (±0.05 eV/atom)

- La3Pd4: a 13.851 Å, c 5.789 Å, volume per formula unit 160.3 Å³, J–Pd distance 2.92 Å, energy of formation -0.815 eV/atom
- Ce3Pd4: a 13.616 Å, c 5.744 Å, volume per formula unit 153.7 Å³, J–Pd distance 2.89 Å, energy of formation -0.858 eV/atom
- Pr3Pd4: a 13.569 Å, c 5.744 Å, volume per formula unit 152.6 Å³, J–Pd distance 2.89 Å, energy of formation -0.868 eV/atom
- Nd3Pd4: a 13.490 Å, c 5.727 Å, volume per formula unit 150.4 Å³, J–Pd distance 2.88 Å, energy of formation -0.871 eV/atom
- Sm3Pd4: a 13.343 Å, c 5.707 Å, volume per formula unit 146.6 Å³, J–Pd distance 2.87 Å, energy of formation -0.889 eV/atom
- Tb3Pd4: a 13.155 Å, c 5.671 Å, volume per formula unit 141.7 Å³, J–Pd distance 2.84 Å, energy of formation -0.932 eV/atom

L3Pt23Si11 (Fm-3m), L = Dy, Ho, Er and Tm (±5 kJ/mol per atom)

compound,a (Å),L–Pt distance (Å),formation energy from the elements (kJ/mol)
Dy3Pt23Si11,16.772,3.11,-2975
Ho3Pt23Si11,16.765,3.11,-2956
Er3Pt23Si11,16.760,3.11,-2936
Tm3Pt23Si11,16.757,3.11,-2912

G3Rh2 (R-3), G = La, Ce, Pr and Nd (±1.2 kcal/mol per atom)

| compound | a (Å) | c (Å) | volume per formula unit (Å³) | G–Rh distance (Å) | formation energy from the elements (kcal/mol) |
| --- | --- | --- | --- | --- | --- |
| La3Rh2 | 8.950 | 16.991 | 131.0 | 2.91 | −65 |
| Ce3Rh2 | 8.773 | 16.552 | 122.6 | 2.84 | −74 |
| Pr3Rh2 | 8.780 | 16.640 | 123.4 | 2.86 | −73 |
| Nd3Rh2 | 8.736 | 16.564 | 121.7 | 2.85 | −73 |

M3Rh2Ge2 (Pbcm), M = Nd, Sm, Tb, Dy, Ho, Er, Tm and Lu

| compound | a (Å) | b (Å) | c (Å) | volume per formula unit (Å³) | M–Rh distance (Å) | energy of formation (kcal/mol) |
| --- | --- | --- | --- | --- | --- | --- |
| Nd3Rh2Ge2 | 5.614 | 7.986 | 13.338 | 149.5 | 2.90 | -154 |
| Sm3Rh2Ge2 | 5.577 | 7.897 | 13.286 | 146.3 | 2.88 | -156 |
| Tb3Rh2Ge2 | 5.542 | 7.758 | 13.191 | 141.8 | 2.87 | -159 |
| Dy3Rh2Ge2 | 5.521 | 7.721 | 13.146 | 140.1 | 2.86 | -161 |
| Ho3Rh2Ge2 | 5.500 | 7.682 | 13.130 | 138.7 | 2.86 | -162 |
| Er3Rh2Ge2 | 5.490 | 7.640 | 13.108 | 137.4 | 2.85 | -163 |
| Tm3Rh2Ge2 | 5.483 | 7.607 | 13.077 | 136.4 | 2.84 | -162 |
| Lu3Rh2Ge2 | 5.479 | 7.498 | 13.036 | 133.9 | 2.84 | -159 |